Crystal structures (computed, ±0.05 eV/atom)

### Tb3Co
Space group Pnma (No. 62), 16 atoms in the conventional cell
Cell: a = 6.965 Å, b = 9.391 Å, c = 6.225 Å
Tb ×8 at 0.1757 0.5663 0.3271; neighbours 3 Co at 2.77–3.30 Å, 11 Tb at 3.45–3.86 Å
Tb ×4 at 0.0415 0.7500 0.8602; neighbours 3 Co at 2.67–3.83 Å, 12 Tb at 3.51–3.86 Å
Co ×4 at 0.3857 0.7500 0.0491; neighbours 9 Tb at 2.67–3.83 Å
Volume 101.8 Å³ per formula unit, formation energy -0.133 eV/atom

### CaCu3Mn4O12
Space group Im-3 (No. 204), 40 atoms in the conventional cell
Cell: a = 7.181 Å
Ca ×2 at 0.5000 0.5000 0.5000; neighbours 12 O at 2.53 Å
Mn ×8 at 0.7500 0.7500 0.7500; neighbours 6 O at 1.90 Å
Cu ×6 at 0.0000 0.0000 0.5000; neighbours 4 O at 1.93 Å
O ×24 at 0.6980 0.0000 0.1821; neighbours 2 Mn at 1.90 Å, 1 Cu at 1.93 Å, 1 Ca at 2.53 Å
Volume 185.2 Å³ per formula unit, formation energy -1.737 eV/atom

### Li2MoP2O8
Space group P-3 (No. 147), 13 atoms in the conventional cell
Cell: a = 4.854 Å, c = 7.211 Å
Li ×2 at 0.3333 0.6667 0.1954; neighbours 4 O at 1.80–2.04 Å
Mo ×1 at 0.0000 0.0000 0.5000; neighbours 6 O at 2.02 Å
P ×2 at 0.3333 0.6667 0.7425; neighbours 4 O at 1.47–1.56 Å
O ×6 at 0.0440 0.6860 0.6639; neighbours 1 P at 1.56 Å, 1 Mo at 2.02 Å, 1 Li at 2.04 Å
O ×2 at 0.6667 0.3333 0.0541; neighbours 1 P at 1.47 Å, 1 Li at 1.80 Å
Volume 147.1 Å³ per formula unit, formation energy -2.394 eV/atom

### LiAgZn2
Space group F222 (No. 22), 16 atoms in the conventional cell
Cell: a = 6.158 Å, b = 6.172 Å, c = 6.190 Å
Li ×4 at 0.5000 0.5000 0.0000; neighbours 10 Zn at 2.67–3.09 Å, 4 Ag at 2.67 Å
Zn ×4 at 0.0000 0.5000 0.0000; neighbours 4 Ag at 2.67 Å, 4 Zn at 2.67 Å, 6 Li at 3.08–3.09 Å
Zn ×4 at 0.2500 0.2500 0.7500; neighbours 4 Zn at 2.67 Å, 4 Li at 2.67 Å, 6 Ag at 3.08–3.09 Å
Ag ×4 at 0.2500 0.7500 0.7500; neighbours 10 Zn at 2.67–3.09 Å, 4 Li at 2.67 Å
Volume 58.8 Å³ per formula unit, formation energy -0.156 eV/atom

### LiCa3OsO6
Space group R-3c (No. 167), 66 atoms in the conventional cell
Cell: a = 9.235 Å, c = 10.720 Å
Li ×6 at 0.0000 0.0000 0.2500; neighbours 6 O at 2.22 Å
Ca ×18 at 0.3119 0.3333 0.5833; neighbours 8 O at 2.31–2.74 Å
Os ×6 at 0.6667 0.3333 0.3333; neighbours 6 O at 1.96 Å
O ×36 at 0.0289 0.8440 0.3939; neighbours 1 Os at 1.96 Å, 1 Li at 2.22 Å, 4 Ca at 2.31–2.74 Å
Volume 131.9 Å³ per formula unit, formation energy -2.519 eV/atom

### LiCuS2
Space group C2/m (No. 12), 8 atoms in the conventional cell
Cell: a = 7.357 Å, b = 3.348 Å, c = 5.948 Å, β = 113.69 °
Li ×2 at 0.5000 0.0000 0.0000; neighbours 6 S at 2.52–2.62 Å
Cu ×2 at 0.5000 0.0000 0.5000; neighbours 4 S at 2.21 Å
S ×4 at 0.1295 0.0000 0.7579; neighbours 2 Cu at 2.21 Å, 3 Li at 2.52–2.62 Å
Volume 67.1 Å³ per formula unit, formation energy -0.609 eV/atom